## Coordination of Li by Cl alone, 344 crystal sites (calculated, from a machine-learned potential)

- 6: share 70%
- 4: share 25%
- 5: share 4%
- other: share 1%